Crystal structures (calculated, ±0.05 eV per atom)

Sr11Sb10
Space group Immm (No. 71), 84 atoms in the conventional cell
Cell: a = 12.340 Å, b = 12.626 Å, c = 17.997 Å
Sr ×4 at 0.0000 0.0000 0.1612
Sr ×8 at 0.3306 0.3313 0.0000
Sr ×8 at 0.7488 0.0000 0.3118
Sr ×8 at 0.5000 0.7521 0.8118
Sr ×8 at 0.6670 0.0000 0.1037
Sr ×8 at 0.0000 0.3390 0.1044
Sb ×4 at 0.5000 0.0000 0.2481
Sb ×4 at 0.0000 0.0000 0.3742
Sb ×8 at 0.1106 0.1295 0.0000
Sb ×4 at 0.5000 0.1486 0.0000
Sb ×4 at 0.6493 0.0000 0.5000
Sb ×16 at 0.7914 0.7905 0.1788
Volume 701.0 Å³ per formula unit, formation energy -24.06 eV per formula unit

Sr2Sb3
Space group P2_1/c (No. 14), 40 atoms in the conventional cell
Cell: a = 6.643 Å, b = 12.904 Å, c = 15.120 Å, β = 90.18 °
Sr ×4 at 0.7457 0.1237 0.4951
Sr ×4 at 0.2462 0.1273 0.9948
Sr ×4 at 0.0082 0.2789 0.7438
Sr ×4 at 0.5102 0.4698 0.7530
Sb ×4 at 0.7352 0.3675 0.5728
Sb ×4 at 0.4638 0.2199 0.6577
Sb ×4 at 0.5816 0.2034 0.8411
Sb ×4 at 0.9102 0.0455 0.8457
Sb ×4 at 0.0324 0.0319 0.6629
Sb ×4 at 0.2334 0.3841 0.9229
Volume 162.0 Å³ per formula unit, formation energy -4.63 eV per formula unit

Sr5Sb3
Space group Pnma (No. 62), 32 atoms in the conventional cell
Cell: a = 13.271 Å, b = 10.008 Å, c = 8.694 Å
Sr ×8 at 0.5812 0.9608 0.3113
Sr ×4 at 0.7253 0.7500 0.6798
Sr ×4 at 0.7961 0.7500 0.1544
Sr ×4 at 0.0038 0.7500 0.5355
Sb ×8 at 0.6714 0.0103 0.9403
Sb ×4 at 0.4857 0.7500 0.5764
Volume 288.7 Å³ per formula unit, formation energy -9.16 eV per formula unit

SrZn2Sb2
Space group P-3m1 (No. 164), 5 atoms in the conventional cell
Cell: a = 4.480 Å, c = 7.662 Å
Sr ×1 at 0.0000 0.0000 0.0000
Zn ×2 at 0.6667 0.3333 0.3681
Sb ×2 at 0.3333 0.6667 0.2697
Volume 133.2 Å³ per formula unit, formation energy -3.08 eV per formula unit
Same arrangement of atoms: EuAl2Ge2, CaBe2As2, YbAl2Ge2